Relaxed crystal structures (calculated, ±0.03 eV/atom)

### Ba2W3O7
Space group Pmmm (No. 47), 12 atoms in the conventional cell
Cell: a = 3.868 Å, b = 3.897 Å, c = 11.941 Å
Ba ×2 at 0.5000 0.5000 0.2943
W ×2 at 0.0000 0.0000 0.0981
W ×1 at 0.0000 0.0000 0.5000
O ×1 at 0.0000 0.5000 0.5000
O ×2 at 0.5000 0.0000 0.1387
O ×2 at 0.0000 0.5000 0.1225
O ×2 at 0.0000 0.0000 0.3435
Volume 180.0 Å³ per formula unit, formation energy -2.245 eV/atom

### Ba11W4O23
Space group P1 (No. 1), 76 atoms in the conventional cell
Cell: a = 11.852 Å, b = 12.135 Å, c = 12.164 Å, α = 60.90 °, β = 61.07 °, γ = 61.31 °
Ba: neighbours 7 to 12 O at 2.47–3.61 Å
W: neighbours 5 to 6 O at 1.81–1.95 Å
O: neighbours 1 W at 1.81–1.95 Å, 3 to 5 Ba at 2.47–3.61 Å
Volume 633.7 Å³ per formula unit, formation energy -2.950 eV/atom

### BaYW4O7
Space group P6_3mc (No. 186), 26 atoms in the conventional cell
Cell: a = 5.976 Å, c = 11.548 Å
Ba ×2 at 0.3333 0.6667 0.9767
Y ×2 at 0.3333 0.6667 0.3420
W ×6 at 0.1800 0.3600 0.6678
W ×2 at 0.0000 0.0000 0.9965
O ×6 at 0.1821 0.3642 0.4904
O ×2 at 0.0000 0.0000 0.2822
O ×6 at 0.4717 0.9434 0.7874
Volume 178.6 Å³ per formula unit, formation energy -1.933 eV/atom

### Ba2YWO6
Space group Fm-3m (No. 225), 40 atoms in the conventional cell
Cell: a = 8.365 Å
Ba ×8 at 0.2500 0.2500 0.2500
Y ×4 at 0.5000 0.0000 0.5000
W ×4 at 0.0000 0.0000 0.5000
O ×24 at 0.0000 0.0000 0.2653
Volume 146.3 Å³ per formula unit, formation energy -3.163 eV/atom
Same arrangement of atoms: K2InBiF6, Eu2BiNbO6, Ba2ScUO6, K2CuTaBr6

### Ba2YW3O8
Space group P4/mmm (No. 123), 14 atoms in the conventional cell
Cell: a = 4.015 Å, c = 11.568 Å
Ba ×2 at 0.5000 0.5000 0.1820
Y ×1 at 0.5000 0.5000 0.5000
W ×2 at 0.0000 0.0000 0.3982
W ×1 at 0.0000 0.0000 0.0000
O ×4 at 0.0000 0.5000 0.3675
O ×2 at 0.5000 0.0000 0.0000
O ×2 at 0.0000 0.0000 0.1668
Volume 186.5 Å³ per formula unit, formation energy -2.529 eV/atom
Same arrangement of atoms: Ba2YMo3O8

### Ba2YW3O7
Space group Pmmm (No. 47), 13 atoms in the conventional cell
Cell: a = 4.021 Å, b = 4.036 Å, c = 11.568 Å
Ba ×2 at 0.0000 0.0000 0.3173
Y ×1 at 0.0000 0.0000 0.0000
W ×2 at 0.5000 0.5000 0.1010
W ×1 at 0.5000 0.5000 0.5000
O ×1 at 0.0000 0.5000 0.5000
O ×2 at 0.5000 0.0000 0.1335
O ×2 at 0.0000 0.5000 0.1340
O ×2 at 0.5000 0.5000 0.3380
Volume 187.7 Å³ per formula unit, formation energy -2.342 eV/atom